Relaxed crystal structure (calculated, ±0.03 eV/atom)

Ba2YbSbO6
Space group C2/m (No. 12), 20 atoms in the conventional cell
Cell: a = 10.206 Å, b = 5.893 Å, c = 5.892 Å, β = 125.26 °
Ba ×4 at 0.7500 0.0000 0.2500; neighbours 12 O at 2.93–2.96 Å
Yb ×2 at 0.0000 0.5000 0.5000; neighbours 6 O at 2.19 Å
Sb ×2 at 0.0000 0.0000 0.0000; neighbours 6 O at 1.98 Å
O ×8 at 0.9984 0.2378 0.2358; neighbours 1 Sb at 1.98 Å, 1 Yb at 2.19 Å, 4 Ba at 2.94–2.96 Å
O ×4 at 0.2377 0.0000 0.2405; neighbours 1 Sb at 1.98 Å, 1 Yb at 2.19 Å, 4 Ba at 2.93–2.96 Å
Volume 144.7 Å³ per formula unit, formation energy -3.009 eV/atom

---

Relaxed crystal structures (±0.05 eV per atom)

Li3V3P8O29
Space group P3c1 (No. 158), 86 atoms in the conventional cell
Cell: a = 9.575 Å, c = 14.761 Å
Li ×6; neighbours 4 O at 1.81–2.20 Å
V ×6; neighbours 6 O at 1.81–1.92 Å
P ×6; neighbours 4 O at 1.46–1.59 Å
P ×2; neighbours 4 O at 1.45–1.57 Å
P ×6; neighbours 4 O at 1.48–1.60 Å
P ×2; neighbours 4 O at 1.45–1.56 Å
O ×6; neighbours 1 P at 1.48 Å, 2 Li at 1.88–2.07 Å
O ×6; neighbours 1 P at 1.56 Å, 1 V at 1.81 Å
O ×6; neighbours 1 P at 1.54 Å, 1 V at 1.85 Å
O ×6; neighbours 1 P at 1.57 Å, 1 V at 1.83 Å
O ×2; neighbours 1 P at 1.45 Å
O ×6; neighbours 2 P at 1.59 Å
O ×6; neighbours 1 P at 1.46 Å, 1 Li at 1.81 Å
O ×6; neighbours 1 P at 1.54 Å, 1 V at 1.89 Å, 1 Li at 2.20 Å
O ×6; neighbours 1 P at 1.52 Å, 1 V at 1.92 Å
O ×6; neighbours 1 P at 1.56 Å, 1 V at 1.81 Å
O ×2; neighbours 1 P at 1.45 Å
Volume 586.0 Å³ per formula unit, formation energy −100.99 eV per formula unit

---

Bi2O3
Space group P1 (No. 1), 20 atoms in the conventional cell
Cell: a = 6.719 Å, b = 7.349 Å, c = 7.589 Å, α = 87.88 °, β = 66.25 °, γ = 89.27 °
Bi ×1; neighbours 4 O at 2.18–2.90 Å
Bi ×1; neighbours 6 O at 2.11–2.61 Å
Bi ×1; neighbours 4 O at 2.09–2.34 Å
Bi ×1; neighbours 3 O at 2.19–2.39 Å
Bi ×1; neighbours 5 O at 2.11–2.67 Å
Bi ×1; neighbours 6 O at 2.09–2.79 Å
Bi ×1; neighbours 5 O at 2.05–2.49 Å
Bi ×1; neighbours 5 O at 2.10–2.74 Å
O ×1; neighbours 4 Bi at 2.14–2.74 Å
O ×1; neighbours 3 Bi at 2.09–2.41 Å
O ×1; neighbours 3 Bi at 2.11–2.39 Å
O ×1; neighbours 1 O at 1.53 Å, 2 Bi at 2.20–2.79 Å
O ×1; neighbours 3 Bi at 2.12–2.53 Å
O ×1; neighbours 3 Bi at 2.10–2.34 Å
O ×1; neighbours 3 Bi at 2.09–2.34 Å
O ×1; neighbours 3 Bi at 2.12–2.33 Å
O ×1; neighbours 3 Bi at 2.11–2.38 Å
O ×1; neighbours 4 Bi at 2.18–2.90 Å
O ×1; neighbours 1 O at 1.53 Å, 3 Bi at 2.40–2.56 Å
O ×1; neighbours 4 Bi at 2.05–2.74 Å
Volume 85.7 Å³ per formula unit, formation energy −4.94 eV per formula unit

---

SrBi2Ta2O9
Space group I4/mmm (No. 139), 28 atoms in the conventional cell
Cell: a = 3.890 Å, c = 24.375 Å
Sr ×2; neighbours 12 O at 2.72–2.75 Å
Ta ×4; neighbours 6 O at 1.87–2.12 Å
Bi ×4; neighbours 8 O at 2.29–2.89 Å
O ×8; neighbours 2 Ta at 1.96 Å, 2 Sr at 2.72 Å
O ×4; neighbours 4 Bi at 2.29 Å
O ×2; neighbours 2 Ta at 2.12 Å, 4 Sr at 2.75 Å
O ×4; neighbours 1 Ta at 1.87 Å, 4 Bi at 2.89 Å
Volume 184.4 Å³ per formula unit, formation energy −35.65 eV per formula unit
Same arrangement of atoms: BaBi2Ta2O9

---

Ca2Mn2Si3O12
Space group I4_1/acd (No. 142), 152 atoms in the conventional cell
Cell: a = 11.810 Å, c = 11.656 Å
Ca ×16; neighbours 8 O at 2.29–2.46 Å
Mn ×16; neighbours 6 O at 1.88–1.92 Å
Si ×8; neighbours 4 O at 1.65 Å
Si ×16; neighbours 4 O at 1.62–1.65 Å
O ×32; neighbours 1 Si at 1.65 Å, 1 Mn at 1.90 Å, 1 Ca at 2.46 Å
O ×32; neighbours 1 Si at 1.65 Å, 1 Mn at 1.92 Å, 2 Ca at 2.33–2.44 Å
O ×32; neighbours 1 Si at 1.62 Å, 1 Mn at 1.88 Å, 1 Ca at 2.29 Å
Volume 203.2 Å³ per formula unit, formation energy −52.98 eV per formula unit
Same arrangement of atoms: Ca2Cr2Si3O12, Mg2Fe2Si3O12, Ca2Fe2Si3O12, Mg2Cr2Si3O12

---

CeAl4
Space group I4/mmm (No. 139), 10 atoms in the conventional cell
Cell: a = 4.256 Å, c = 11.241 Å
Ce ×2; neighbours 16 Al at 3.26–3.53 Å, 4 Ce at 4.26 Å
Al ×4; neighbours 8 Al at 2.63–3.01 Å, 4 Ce at 3.53 Å
Al ×4; neighbours 5 Al at 2.52–2.63 Å, 4 Ce at 3.26 Å
Volume 101.8 Å³ per formula unit, formation energy −1.83 eV per formula unit
Same arrangement of atoms: NdAl4, YbGa4, SrIn4, KIn4

---

Nb2MoMn
Space group Pmmm (No. 47), 4 atoms in the conventional cell
Cell: a = 3.146 Å, b = 4.387 Å, c = 4.501 Å
Mn ×1; neighbours 8 Nb at 2.70–3.14 Å, 4 Mo at 2.75 Å, 2 Mn at 3.15 Å
Nb ×1; neighbours 4 Mo at 2.70 Å, 6 Nb at 2.75–3.15 Å, 4 Mn at 3.14 Å
Nb ×1; neighbours 4 Mn at 2.70 Å, 6 Nb at 2.75–3.15 Å, 4 Mo at 3.14 Å
Mo ×1; neighbours 8 Nb at 2.70–3.14 Å, 4 Mn at 2.75 Å, 2 Mo at 3.15 Å
Volume 62.1 Å³ per formula unit, formation energy 0.05 eV per formula unit

---

HgC
Space group Cmcm (No. 63), 8 atoms in the conventional cell
Cell: a = 3.886 Å, b = 6.670 Å, c = 5.041 Å
Hg ×4; neighbours 5 C at 2.23–2.52 Å
C ×4; neighbours 5 Hg at 2.23–2.52 Å
Volume 32.7 Å³ per formula unit, formation energy 4.44 eV per formula unit

---

LiCoPO4
Space group R3 (No. 146), 126 atoms in the conventional cell
Cell: a = 13.639 Å, c = 9.104 Å
Li ×9; neighbours 4 O at 1.90–1.93 Å
Li ×9; neighbours 4 O at 1.92–1.98 Å
Co ×9; neighbours 4 O at 1.95–1.99 Å
Co ×9; neighbours 4 O at 1.94–1.97 Å
P ×9; neighbours 4 O at 1.53 Å
P ×9; neighbours 4 O at 1.53 Å
O ×9; neighbours 1 P at 1.54 Å, 1 Li at 1.93 Å, 1 Co at 1.94 Å
O ×9; neighbours 1 P at 1.53 Å, 1 Li at 1.90 Å, 1 Co at 1.97 Å
O ×9; neighbours 1 P at 1.53 Å, 1 Li at 1.93 Å, 1 Co at 1.96 Å
O ×9; neighbours 1 P at 1.54 Å, 1 Li at 1.92 Å, 1 Co at 1.96 Å
O ×9; neighbours 1 P at 1.54 Å, 1 Li at 1.91 Å, 1 Co at 1.95 Å
O ×9; neighbours 1 P at 1.54 Å, 1 Li at 1.92 Å, 1 Co at 1.95 Å
O ×9; neighbours 1 P at 1.54 Å, 1 Li at 1.98 Å, 1 Co at 1.99 Å
O ×9; neighbours 1 P at 1.54 Å, 1 Li at 1.94 Å, 1 Co at 1.97 Å
Volume 81.5 Å³ per formula unit, formation energy −16.17 eV per formula unit
Same arrangement of atoms: LiMnPO4, LiZnPO4, LiVBO4, LiZnVO4